## Reaction energies between solids at 0 K (calculated)

BeTe + CdO → BeO + CdTe   -3.61 ± 0.12 eV
CaSe + SrO → CaO + SrSe   -0.57 ± 0.12 eV

---

4 ScCl3 + 3 ZrBr4 ⟶ 4 ScBr3 + 3 ZrCl4   0.88 ± 0.2 eV
3 CaI2 + Sr3N2 ⟶ Ca3N2 + 3 SrI2   -2.20 ± 0.5 eV

---

3 BeSe + 2 GaF3 = 3 BeF2 + Ga2Se3   -583 ± 40 kJ/mol
Rb2S + CdBr2 = 2 RbBr + CdS   -276 ± 13 kJ/mol
Al2O3 + 2 YF3 = 2 AlF3 + Y2O3   199 ± 20 kJ/mol
4 LiI + ZrSe2 = 2 Li2Se + ZrI4   189 ± 30 kJ/mol
6 AgBr + La2O3 = 3 Ag2O + 2 LaBr3   481 ± 30 kJ/mol
Al2Te3 + Lu2S3 = Al2S3 + Lu2Te3   1 ± 30 kJ/mol